# Crystal structures (computed, machine-learned potential, ±5 kJ/mol per atom)

Pt3GaC
Space group Pm-3m (No. 221), 5 atoms in the conventional cell
Cell: a = 4.139 Å
Ga ×1; neighbours 12 Pt at 2.93 Å
Pt ×3; neighbours 2 C at 2.07 Å, 8 Pt at 2.93 Å, 4 Ga at 2.93 Å
C ×1; neighbours 6 Pt at 2.07 Å
Volume 70.9 Å³ per formula unit, formation energy 191 kJ/mol
Same arrangement of atoms: Gd3AlC, Ni3AlC, Sc3PbC, ZnNi3N

Co2MnN2
Space group P-3m1 (No. 164), 5 atoms in the conventional cell
Cell: a = 2.853 Å, c = 6.527 Å
Mn ×1; neighbours 6 N at 2.07 Å
Co ×2; neighbours 3 N at 1.91 Å
N ×2; neighbours 3 Co at 1.91 Å, 3 Mn at 2.07 Å
Volume 46.0 Å³ per formula unit, formation energy 18 kJ/mol
Same arrangement of atoms: Ni2MnN2

AgH8C3S2ClO4
Space group Pca2_1 (No. 29), 152 atoms in the conventional cell
Cell: a = 20.700 Å, b = 8.860 Å, c = 9.404 Å
Ag ×4; neighbours 3 S at 2.49–2.55 Å, 1 O at 2.62 Å
Ag ×4; neighbours 1 O at 2.47 Å, 3 S at 2.53–2.55 Å
H ×4; neighbours 1 C at 1.09 Å
H ×4; neighbours 1 C at 1.09 Å
H ×4; neighbours 1 C at 1.09 Å
H ×4; neighbours 1 C at 1.09 Å
H ×4; neighbours 1 C at 1.09 Å
H ×4; neighbours 1 C at 1.09 Å
H ×4; neighbours 1 C at 1.09 Å
H ×4; neighbours 1 C at 1.09 Å
H ×4; neighbours 1 C at 1.09 Å
H ×4; neighbours 1 C at 1.09 Å
H ×4; neighbours 1 C at 1.09 Å
H ×4; neighbours 1 C at 1.09 Å
H ×4; neighbours 1 C at 1.08 Å
H ×4; neighbours 1 C at 1.09 Å
H ×4; neighbours 1 C at 1.09 Å
H ×4; neighbours 1 C at 1.09 Å
C ×4; neighbours 2 H at 1.09 Å, 2 S at 1.80 Å
C ×4; neighbours 2 H at 1.09 Å, 2 S at 1.80 Å
C ×4; neighbours 3 H at 1.09 Å, 1 S at 1.80 Å
C ×4; neighbours 3 H at 1.09 Å, 1 S at 1.81 Å
C ×4; neighbours 3 H at 1.08 Å, 1 S at 1.81 Å
C ×4; neighbours 3 H at 1.09 Å, 1 S at 1.80 Å
S ×4; neighbours 2 C at 1.80 Å, 2 Ag at 2.53 Å
S ×4; neighbours 2 C at 1.81 Å, 1 Ag at 2.52 Å
S ×4; neighbours 2 C at 1.80 Å, 2 Ag at 2.49–2.55 Å
S ×4; neighbours 2 C at 1.80 Å, 1 Ag at 2.53 Å
Cl ×4; neighbours 4 O at 1.43–1.45 Å
Cl ×4; neighbours 4 O at 1.43–1.46 Å
O ×4; neighbours 1 Cl at 1.44 Å
O ×4; neighbours 1 Cl at 1.44 Å
O ×4; neighbours 1 Cl at 1.46 Å, 1 Ag at 2.47 Å
O ×4; neighbours 1 Cl at 1.43 Å
O ×4; neighbours 1 Cl at 1.43 Å
O ×4; neighbours 1 Cl at 1.45 Å, 1 Ag at 2.62 Å
O ×4; neighbours 1 Cl at 1.44 Å
O ×4; neighbours 1 Cl at 1.44 Å
Volume 215.6 Å³ per formula unit, formation energy -291 kJ/mol

Li9Co5Mn2O16
Space group P1 (No. 1), 32 atoms in the conventional cell
Cell: a = 5.614 Å, b = 6.325 Å, c = 7.992 Å, α = 91.02 °, β = 90.05 °, γ = 116.25 °
Li ×1; neighbours 6 O at 2.03–2.16 Å
Li ×1; neighbours 6 O at 2.00–2.13 Å
Li ×1; neighbours 6 O at 1.94–2.11 Å
Li ×1; neighbours 6 O at 2.01–2.16 Å
Li ×1; neighbours 6 O at 2.02–2.13 Å
Li ×1; neighbours 6 O at 2.02–2.15 Å
Li ×1; neighbours 6 O at 2.05–2.11 Å
Li ×1; neighbours 6 O at 2.02–2.17 Å
Li ×1; neighbours 6 O at 1.98–2.09 Å
Mn ×1; neighbours 6 O at 1.85–1.94 Å
Mn ×1; neighbours 6 O at 1.86–1.95 Å
Co ×1; neighbours 6 O at 1.89–1.94 Å
Co ×1; neighbours 6 O at 1.89–1.93 Å
Co ×1; neighbours 6 O at 1.91–1.93 Å
Co ×1; neighbours 6 O at 1.89–1.94 Å
Co ×1; neighbours 6 O at 1.90–1.92 Å
O ×1; neighbours 1 Mn at 1.89 Å, 2 Co at 1.91–1.93 Å, 3 Li at 2.12–2.16 Å
O ×1; neighbours 1 Mn at 1.89 Å, 1 Co at 1.91 Å, 4 Li at 2.01–2.07 Å
O ×1; neighbours 3 Co at 1.90–1.92 Å, 3 Li at 2.06–2.14 Å
O ×1; neighbours 2 Co at 1.89 Å, 4 Li at 1.94–2.02 Å
O ×1; neighbours 2 Mn at 1.86–1.95 Å, 4 Li at 2.02–2.09 Å
O ×1; neighbours 2 Co at 1.92 Å, 1 Mn at 1.94 Å, 3 Li at 2.04–2.13 Å
O ×1; neighbours 3 Co at 1.90–1.92 Å, 3 Li at 2.08–2.15 Å
O ×1; neighbours 1 Mn at 1.89 Å, 2 Co at 1.93 Å, 3 Li at 2.05–2.10 Å
O ×1; neighbours 1 Mn at 1.85 Å, 1 Co at 1.91 Å, 4 Li at 2.01–2.09 Å
O ×1; neighbours 1 Mn at 1.86 Å, 1 Co at 1.92 Å, 4 Li at 1.99–2.09 Å
O ×1; neighbours 2 Co at 1.91–1.93 Å, 1 Mn at 1.93 Å, 3 Li at 2.09–2.13 Å
O ×1; neighbours 3 Co at 1.90 Å, 3 Li at 2.06–2.17 Å
O ×1; neighbours 1 Mn at 1.89 Å, 1 Co at 1.92 Å, 4 Li at 2.00–2.05 Å
O ×1; neighbours 1 Co at 1.93 Å, 2 Mn at 1.94 Å, 3 Li at 2.10 Å
O ×1; neighbours 3 Co at 1.90 Å, 3 Li at 2.08–2.15 Å
O ×1; neighbours 3 Co at 1.89–1.94 Å, 3 Li at 2.04 Å
Volume 254.5 Å³ per formula unit, formation energy -5905 kJ/mol

Mg5Si9
Space group P1 (No. 1), 28 atoms in the conventional cell
Cell: a = 5.677 Å, b = 7.152 Å, c = 14.078 Å, α = 81.93 °, β = 80.24 °, γ = 67.87 °
Mg ×1; neighbours 6 Si at 2.74–2.93 Å, 5 Mg at 2.95–3.23 Å
Mg ×1; neighbours 6 Si at 2.78–3.12 Å, 4 Mg at 3.12–3.29 Å
Mg ×1; neighbours 5 Si at 2.69–2.93 Å, 5 Mg at 2.93–3.19 Å
Mg ×1; neighbours 6 Si at 2.80–3.08 Å, 2 Mg at 3.08–3.29 Å
Mg ×1; neighbours 6 Si at 2.70–2.99 Å, 5 Mg at 2.93–3.33 Å
Mg ×1; neighbours 6 Si at 2.67–3.14 Å, 3 Mg at 3.08–3.33 Å
Mg ×1; neighbours 7 Si at 2.65–3.12 Å, 2 Mg at 3.42–3.43 Å
Mg ×1; neighbours 6 Si at 2.76–2.87 Å, 2 Mg at 3.00 Å
Mg ×1; neighbours 7 Si at 2.80–3.03 Å, 2 Mg at 3.21–3.42 Å
Mg ×1; neighbours 6 Si at 2.66–2.98 Å, 2 Mg at 3.00–3.43 Å
Si ×1; neighbours 4 Si at 2.33–2.38 Å, 1 Mg at 2.90 Å
Si ×1; neighbours 4 Si at 2.35–2.49 Å
Si ×1; neighbours 3 Si at 2.35–2.46 Å, 3 Mg at 2.80–2.97 Å
Si ×1; neighbours 2 Si at 2.41 Å, 6 Mg at 2.71–2.98 Å
Si ×1; neighbours 3 Si at 2.37–2.48 Å, 2 Mg at 2.67–2.90 Å
Si ×1; neighbours 3 Si at 2.42–2.49 Å, 4 Mg at 2.77–2.87 Å
Si ×1; neighbours 2 Si at 2.43–2.47 Å, 6 Mg at 2.69–3.14 Å
Si ×1; neighbours 3 Si at 2.41–2.51 Å, 4 Mg at 2.73–2.93 Å
Si ×1; neighbours 4 Si at 2.35–2.44 Å, 1 Mg at 3.10 Å
Si ×1; neighbours 1 Si at 2.37 Å, 5 Mg at 2.70–2.83 Å
Si ×1; neighbours 3 Si at 2.35–2.50 Å, 4 Mg at 2.66–3.12 Å
Si ×1; neighbours 4 Si at 2.33–2.42 Å, 3 Mg at 2.87–3.03 Å
Si ×1; neighbours 3 Si at 2.43–2.48 Å, 4 Mg at 2.81–3.09 Å
Si ×1; neighbours 3 Si at 2.40–2.46 Å, 3 Mg at 2.72–2.93 Å
Si ×1; neighbours 3 Si at 2.42–2.50 Å, 2 Mg at 2.65–2.86 Å
Si ×1; neighbours 3 Si at 2.37–2.42 Å, 3 Mg at 2.66–2.90 Å
Si ×1; neighbours 3 Si at 2.37–2.51 Å, 4 Mg at 2.69–3.12 Å
Si ×1; neighbours 3 Si at 2.41–2.47 Å, 6 Mg at 2.84–3.02 Å
Volume 260.0 Å³ per formula unit, formation energy 234 kJ/mol

RbCaF3
Space group Pm-3m (No. 221), 5 atoms in the conventional cell
Cell: a = 4.434 Å
Rb ×1; neighbours 12 F at 3.13 Å
Ca ×1; neighbours 6 F at 2.22 Å
F ×3; neighbours 2 Ca at 2.22 Å, 4 Rb at 3.13 Å
Volume 87.1 Å³ per formula unit, formation energy -1800 kJ/mol
Same arrangement of atoms: HgGeO3, CsPbBr3, BiGeO3, KSiO3